Crystal structures (computed, ±5 kJ/mol per atom)

### LiAg2Ge
Space group Fm-3m (No. 225), 16 atoms in the conventional cell
Cell: a = 6.312 Å
Li ×4 at 0.5000 0.0000 0.0000; neighbours 8 Ag at 2.73 Å
Ag ×8 at 0.7500 0.2500 0.7500; neighbours 4 Li at 2.73 Å, 4 Ge at 2.73 Å, 6 Ag at 3.16 Å
Ge ×4 at 0.0000 0.0000 0.0000; neighbours 8 Ag at 2.73 Å
Volume 62.9 Å³ per formula unit, formation energy -49 kJ/mol

### SrCa7Co6Fe2O20
Space group P1 (No. 1), 144 atoms in the conventional cell
Cell: a = 10.546 Å, b = 10.976 Å, c = 16.871 Å, α = 108.93 °, β = 108.15 °, γ = 90.01 °
Sr: neighbours 9 O at 2.41–3.15 Å
Ca: neighbours 8 O at 2.29–2.94 Å
Fe: neighbours 4 O at 1.82–1.92 Å
Co: neighbours 4 to 6 O at 1.78–2.28 Å
O: neighbours 0 to 2 Co at 1.78–2.28 Å, 1 to 4 Ca at 2.29–2.94 Å, 0 to 3 Sr at 2.41–3.15 Å, 0 to 2 Fe at 1.82–1.92 Å
Volume 436.1 Å³ per formula unit, formation energy -7674 kJ/mol

### Na4NiO4
Space group Pc (No. 7), 72 atoms in the conventional cell
Cell: a = 9.969 Å, b = 5.825 Å, c = 17.780 Å, β = 93.13 °
Na ×2 at 0.8498 0.4515 0.6493; neighbours 4 O at 2.20–2.42 Å
Na ×2 at 0.7821 0.1524 0.8689; neighbours 6 O at 2.27–2.83 Å
Na ×2 at 0.7859 0.1518 0.2475; neighbours 4 O at 2.27–2.41 Å
Na ×2 at 0.6792 0.6048 0.4918; neighbours 4 O at 2.30–2.45 Å
Na ×2 at 0.6039 0.4062 0.7577; neighbours 5 O at 2.31–2.67 Å
Na ×2 at 0.6493 0.9228 0.0909; neighbours 4 O at 2.29–2.47 Å
Na ×2 at 0.4458 0.6735 0.9462; neighbours 4 O at 2.24–2.43 Å
Na ×2 at 0.4091 0.8714 0.7434; neighbours 5 O at 2.24–2.64 Å
Na ×2 at 0.3519 0.1311 0.9990; neighbours 5 O at 2.33–2.53 Å
Na ×2 at 0.3073 0.3412 0.8131; neighbours 4 O at 2.31–2.54 Å
Na ×2 at 0.3054 0.8057 0.1287; neighbours 6 O at 2.33–2.71 Å
Na ×2 at 0.1995 0.6683 0.6320; neighbours 6 O at 2.24–2.89 Å
Na ×2 at 0.1634 0.1877 0.3157; neighbours 4 O at 2.22–2.27 Å
Na ×2 at 0.1229 0.3774 0.4962; neighbours 5 O at 2.28–2.75 Å
Na ×2 at 0.0110 0.7815 0.2663; neighbours 6 O at 2.33–2.87 Å
Na ×2 at 0.0445 0.8534 0.4412; neighbours 4 O at 2.21–2.41 Å
Ni ×2 at 0.9357 0.5851 0.8635; neighbours 4 O at 1.75–1.86 Å
Ni ×2 at 0.5222 0.9167 0.3772; neighbours 4 O at 1.76–1.83 Å
Ni ×2 at 0.4686 0.5863 0.6180; neighbours 4 O at 1.78–1.85 Å
Ni ×2 at 0.0431 0.0730 0.6238; neighbours 4 O at 1.76–1.86 Å
O ×2 at 0.9519 0.1088 0.3499; neighbours 1 Ni at 1.81 Å, 5 Na at 2.27–2.51 Å
O ×2 at 0.8330 0.4749 0.7846; neighbours 1 Ni at 1.81 Å, 5 Na at 2.31–2.47 Å
O ×2 at 0.8860 0.4272 0.9411; neighbours 1 Ni at 1.75 Å, 4 Na at 2.27–2.75 Å
O ×2 at 0.8773 0.0393 0.6515; neighbours 1 Ni at 1.76 Å, 4 Na at 2.27–2.60 Å
O ×2 at 0.6349 0.5257 0.1113; neighbours 1 Ni at 1.79 Å, 4 Na at 2.22–2.67 Å
O ×2 at 0.5861 0.0106 0.9683; neighbours 1 Ni at 1.76 Å, 5 Na at 2.29–2.83 Å
O ×2 at 0.6011 0.9765 0.2923; neighbours 1 Ni at 1.77 Å, 4 Na at 2.24–2.32 Å
O ×2 at 0.5359 0.3856 0.8818; neighbours 1 Ni at 1.77 Å, 5 Na at 2.25–2.83 Å
O ×2 at 0.4557 0.8916 0.6195; neighbours 1 Ni at 1.78 Å, 5 Na at 2.28–2.89 Å
O ×2 at 0.3908 0.5058 0.2053; neighbours 1 Ni at 1.85 Å, 5 Na at 2.30–2.47 Å
O ×2 at 0.3475 0.5090 0.0428; neighbours 1 Ni at 1.84 Å, 5 Na at 2.24–2.45 Å
O ×2 at 0.3520 0.0354 0.3700; neighbours 1 Ni at 1.83 Å, 5 Na at 2.25–2.49 Å
O ×2 at 0.1106 0.5286 0.3675; neighbours 1 Ni at 1.86 Å, 5 Na at 2.26–2.49 Å
O ×2 at 0.1410 0.9912 0.5469; neighbours 1 Ni at 1.79 Å, 5 Na at 2.21–2.46 Å
O ×2 at 0.1585 0.0167 0.2040; neighbours 1 Ni at 1.86 Å, 5 Na at 2.22–2.64 Å
O ×2 at 0.0548 0.3767 0.6166; neighbours 1 Ni at 1.78 Å, 5 Na at 2.20–2.87 Å
Volume 128.9 Å³ per formula unit, formation energy -1104 kJ/mol

### Li2SnP2O7
Space group C2/c (No. 15), 96 atoms in the conventional cell
Cell: a = 7.143 Å, b = 12.416 Å, c = 12.928 Å, β = 90.41 °
Li ×8 at 0.5125 0.2293 0.0053; neighbours 4 O at 1.92–2.09 Å
Li ×4 at 0.5000 0.2364 0.2500; neighbours 4 O at 1.88–2.11 Å
Li ×4 at 0.0000 0.2810 0.2500; neighbours 4 O at 1.90–2.07 Å
Sn ×8 at 0.6691 0.0035 0.1192; neighbours 5 O at 2.19–2.92 Å
P ×8 at 0.3144 0.3921 0.3864; neighbours 4 O at 1.50–1.63 Å
P ×8 at 0.7747 0.1188 0.3549; neighbours 4 O at 1.49–1.61 Å
O ×8 at 0.8998 0.0137 0.3776; neighbours 2 P at 1.61–1.63 Å
O ×8 at 0.2390 0.3772 0.4964; neighbours 1 P at 1.54 Å, 1 Li at 2.09 Å, 1 Sn at 2.23 Å
O ×8 at 0.7200 0.1242 0.2398; neighbours 1 P at 1.54 Å, 1 Li at 2.11 Å, 1 Sn at 2.19 Å
O ×8 at 0.1604 0.3878 0.3069; neighbours 1 P at 1.50 Å, 1 Li at 1.90 Å, 2 Sn at 2.82–2.92 Å
O ×8 at 0.5960 0.1036 0.4181; neighbours 1 P at 1.53 Å, 1 Li at 2.01 Å, 1 Sn at 2.31 Å
O ×8 at 0.1061 0.2131 0.1167; neighbours 1 P at 1.49 Å, 2 Li at 1.92–2.07 Å
O ×8 at 0.5209 0.3193 0.1293; neighbours 1 P at 1.50 Å, 2 Li at 1.88–1.96 Å
Volume 143.3 Å³ per formula unit, formation energy -2804 kJ/mol

### Ce5Ge3
Space group P6_3/mcm (No. 193), 16 atoms in the conventional cell
Cell: a = 8.871 Å, c = 6.576 Å
Ce ×4 at 0.6667 0.3333 0.5000; neighbours 6 Ge at 3.19 Å, 8 Ce at 3.29–3.77 Å
Ce ×6 at 0.0000 0.7506 0.7500; neighbours 5 Ge at 3.04–3.52 Å, 10 Ce at 3.77–3.96 Å
Ge ×6 at 0.0000 0.3911 0.7500; neighbours 9 Ce at 3.04–3.52 Å
Volume 224.1 Å³ per formula unit, formation energy -596 kJ/mol

### Sr7CaCo4Fe4O20
Space group P1 (No. 1), 144 atoms in the conventional cell
Cell: a = 10.804 Å, b = 11.165 Å, c = 17.464 Å, α = 108.58 °, β = 107.88 °, γ = 90.05 °
Sr: neighbours 9 O at 2.41–3.25 Å
Ca: neighbours 8 O at 2.32–3.06 Å
Fe: neighbours 4 O at 1.83–1.91 Å
Co: neighbours 6 O at 1.84–2.37 Å
O: neighbours 0 to 2 Co at 1.84–2.37 Å, 1 to 4 Sr at 2.41–3.25 Å, 0 to 2 Ca at 2.32–3.06 Å, 0 to 2 Fe at 1.83–1.91 Å
Volume 472.2 Å³ per formula unit, formation energy -7875 kJ/mol

---

### OsZn
Space group P-6m2 (No. 187), 2 atoms in the conventional cell
Cell: a = 2.729 Å, c = 4.313 Å
Zn ×1 at 0.6667 0.3333 0.5000
Os ×1 at 0.0000 0.0000 0.0000
Volume 27.8 Å³ per formula unit, formation energy 42 kJ/mol

### Gd2V2O7
Space group P-1 (No. 2), 22 atoms in the conventional cell
Cell: a = 6.682 Å, b = 6.803 Å, c = 6.887 Å, α = 88.08 °, β = 63.92 °, γ = 86.04 °
Gd ×2 at 0.2774 0.5958 0.2842
Gd ×2 at 0.2564 0.1531 0.6715
V ×2 at 0.2769 0.0735 0.1520
V ×2 at 0.1876 0.6624 0.7955
O ×2 at 0.0541 0.1873 0.0528
O ×2 at 0.0940 0.8721 0.2711
O ×2 at 0.2708 0.2434 0.3253
O ×2 at 0.1141 0.4818 0.6503
O ×2 at 0.5194 0.8858 0.1396
O ×2 at 0.3597 0.8104 0.5622
O ×2 at 0.6533 0.4632 0.0902
Volume 140.3 Å³ per formula unit, formation energy -3332 kJ/mol

### LiV3O8
Space group Cm (No. 8), 24 atoms in the conventional cell
Cell: a = 12.101 Å, b = 3.411 Å, c = 7.330 Å, β = 109.36 °
Li ×2 at 0.3075 0.0000 0.7243
V ×2 at 0.3976 0.0000 0.2385
V ×2 at 0.2009 0.5000 0.3323
V ×2 at 0.0941 0.5000 0.7779
O ×2 at 0.4522 0.0000 0.6716
O ×2 at 0.3675 0.0000 0.0102
O ×2 at 0.3730 0.5000 0.3033
O ×2 at 0.2323 0.0000 0.2741
O ×2 at 0.2604 0.5000 0.5655
O ×2 at 0.1434 0.0000 0.7297
O ×2 at 0.0530 0.5000 0.3293
O ×2 at 0.1211 0.5000 0.0129
Volume 142.7 Å³ per formula unit, formation energy -2664 kJ/mol

### LiMg6Cu
Space group Amm2 (No. 38), 16 atoms in the conventional cell
Cell: a = 4.642 Å, b = 7.242 Å, c = 9.471 Å
Li ×2 at 0.5000 0.5000 0.0982
Mg ×4 at 0.0000 0.7292 0.1310
Mg ×2 at 0.0000 0.5000 0.8704
Mg ×4 at 0.5000 0.7887 0.8685
Mg ×2 at 0.5000 0.5000 0.6347
Cu ×2 at 0.0000 0.5000 0.3983
Volume 159.2 Å³ per formula unit, formation energy 4 kJ/mol